Crystal structures (computed, machine-learned potential, ±0.05 eV/atom)

### KH2PO4
Space group Fdd2 (No. 43), 64 atoms in the conventional cell
Cell: a = 10.483 Å, b = 10.561 Å, c = 6.897 Å
K ×8 at 0.0000 0.5000 0.2535; neighbours 8 O at 2.76–2.92 Å
P ×8 at 0.0000 0.5000 0.7321; neighbours 4 O at 1.50–1.58 Å
H ×16 at 0.9327 0.7189 0.6208; neighbours 1 O at 1.01 Å
O ×16 at 0.7132 0.8656 0.3680; neighbours 1 P at 1.50 Å, 2 K at 2.76–2.82 Å
O ×16 at 0.1359 0.7136 0.1219; neighbours 1 H at 1.01 Å, 1 P at 1.58 Å, 2 K at 2.82–2.92 Å
Volume 95.4 Å³ per formula unit, formation energy -2.060 eV/atom

### K2H2P2O7
Space group P-1 (No. 2), 52 atoms in the conventional cell
Cell: a = 8.073 Å, b = 8.163 Å, c = 11.078 Å, α = 82.40 °, β = 84.41 °, γ = 89.06 °
K ×2 at 0.2467 0.7081 0.9473; neighbours 7 O at 2.65–3.29 Å
K ×2 at 0.7126 0.8776 0.9260; neighbours 8 O at 2.70–3.40 Å
K ×2 at 0.6119 0.7004 0.5698; neighbours 9 O at 2.72–3.53 Å
K ×2 at 0.8206 0.2207 0.5480; neighbours 7 O at 2.66–3.15 Å
P ×2 at 0.3743 0.9965 0.7022; neighbours 4 O at 1.48–1.63 Å
P ×2 at 0.0580 0.1386 0.8022; neighbours 4 O at 1.47–1.62 Å
P ×2 at 0.2173 0.4552 0.7146; neighbours 4 O at 1.48–1.61 Å
P ×2 at 0.5213 0.2857 0.7826; neighbours 4 O at 1.48–1.61 Å
H ×2 at 0.7362 0.5162 0.8221; neighbours 1 O at 0.97 Å
H ×2 at 0.9038 0.5564 0.8623; neighbours 1 O at 0.97 Å
H ×2 at 0.9279 0.8798 0.6642; neighbours 1 O at 0.97 Å
H ×2 at 0.9774 0.6993 0.6825; neighbours 1 O at 0.97 Å
O ×2 at 0.2276 0.0302 0.8062; neighbours 2 P at 1.62 Å, 2 K at 2.89–3.24 Å
O ×2 at 0.3108 0.9856 0.5831; neighbours 1 P at 1.48 Å, 3 K at 2.66–3.34 Å
O ×2 at 0.4759 0.8615 0.7610; neighbours 1 P at 1.48 Å, 3 K at 2.77–2.81 Å
O ×2 at 0.9305 0.0490 0.7489; neighbours 1 P at 1.48 Å, 2 K at 2.69–2.75 Å
O ×2 at 0.0228 0.1902 0.9248; neighbours 1 P at 1.47 Å, 2 K at 2.66–2.83 Å
O ×2 at 0.1150 0.2924 0.7000; neighbours 2 P at 1.61 Å, 2 K at 3.15–3.53 Å
O ×2 at 0.3018 0.5154 0.5926; neighbours 1 P at 1.48 Å, 3 K at 2.72–2.92 Å
O ×2 at 0.1074 0.5699 0.7794; neighbours 1 P at 1.48 Å, 1 K at 2.65 Å
O ×2 at 0.6487 0.4027 0.7172; neighbours 1 P at 1.48 Å, 2 K at 2.77–2.79 Å
O ×2 at 0.5514 0.1865 0.9003; neighbours 1 P at 1.48 Å, 3 K at 2.69–2.81 Å
O ×2 at 0.4765 0.1695 0.6839; neighbours 2 P at 1.61–1.63 Å, 2 K at 3.02–3.04 Å
O ×2 at 0.3485 0.3831 0.8083; neighbours 2 P at 1.61 Å, 2 K at 3.29–3.40 Å
O ×2 at 0.7852 0.5632 0.8867; neighbours 2 H at 0.97 Å, 2 K at 2.68–2.70 Å
O ×2 at 0.9200 0.7785 0.6275; neighbours 2 H at 0.97 Å, 2 K at 2.71–2.73 Å
Volume 180.0 Å³ per formula unit, formation energy -2.229 eV/atom

### K2H5P3O11
Space group C2/c (No. 15), 168 atoms in the conventional cell
Cell: a = 30.671 Å, b = 7.323 Å, c = 9.255 Å, β = 99.93 °
K ×8 at 0.8182 0.0217 0.6174; neighbours 9 O at 2.65–3.34 Å
K ×4 at 0.0000 0.5044 0.2500; neighbours 8 O at 2.81–2.95 Å
K ×4 at 0.5000 0.5000 0.5000; neighbours 6 O at 2.63–3.10 Å
P ×8 at 0.7225 0.9685 0.2951; neighbours 4 O at 1.50–1.58 Å
P ×8 at 0.9091 0.2956 0.4506; neighbours 4 O at 1.50–1.62 Å
P ×8 at 0.9125 0.6948 0.4509; neighbours 4 O at 1.48–1.58 Å
H ×8 at 0.7771 0.7149 0.3498; neighbours 1 O at 1.02 Å
H ×8 at 0.7939 0.4448 0.5038; neighbours 1 O at 0.98 Å
H ×8 at 0.6590 0.7439 0.1531; neighbours 1 O at 1.03 Å
H ×8 at 0.9087 0.2259 0.1724; neighbours 1 O at 1.02 Å
H ×8 at 0.5909 0.2709 0.2775; neighbours 1 O at 1.02 Å
O ×8 at 0.6924 0.8064 0.2733; neighbours 1 P at 1.50 Å, 1 K at 2.65 Å
O ×8 at 0.7702 0.9183 0.3488; neighbours 1 P at 1.51 Å, 2 K at 2.77–2.83 Å
O ×8 at 0.7830 0.5772 0.3532; neighbours 1 H at 1.02 Å, 1 P at 1.57 Å, 1 K at 3.24 Å
O ×8 at 0.7066 0.1141 0.4011; neighbours 1 H at 0.98 Å, 1 P at 1.58 Å, 1 K at 2.77 Å
O ×8 at 0.8648 0.1882 0.4267; neighbours 1 H at 1.03 Å, 1 P at 1.55 Å, 2 K at 2.74–3.34 Å
O ×8 at 0.9340 0.2753 0.3256; neighbours 1 P at 1.50 Å, 2 K at 2.81–3.10 Å
O ×8 at 0.9354 0.2503 0.5983; neighbours 1 P at 1.50 Å, 2 K at 2.86–2.96 Å
O ×8 at 0.8900 0.5010 0.4527; neighbours 2 P at 1.58–1.62 Å
O ×8 at 0.9612 0.6780 0.4739; neighbours 1 P at 1.48 Å, 3 K at 2.63–2.95 Å
O ×8 at 0.8942 0.8075 0.5687; neighbours 1 H at 1.02 Å, 1 P at 1.55 Å, 1 K at 2.91 Å
O ×8 at 0.8915 0.7884 0.3056; neighbours 1 H at 1.02 Å, 1 P at 1.55 Å, 1 K at 2.95 Å
Volume 256.0 Å³ per formula unit, formation energy -2.042 eV/atom

### K2H2P2O7
Space group P-1 (No. 2), 26 atoms in the conventional cell
Cell: a = 6.382 Å, b = 7.677 Å, c = 7.844 Å, α = 106.16 °, β = 100.98 °, γ = 91.84 °
K ×2 at 0.3097 0.6100 0.6704; neighbours 8 O at 2.68–3.49 Å
K ×2 at 0.6525 0.8269 0.1444; neighbours 9 O at 2.65–3.51 Å
P ×2 at 0.8724 0.4684 0.8594; neighbours 4 O at 1.47–1.65 Å, 1 P at 2.40 Å
P ×2 at 0.7689 0.8889 0.7008; neighbours 3 O at 1.52–1.73 Å
H ×2 at 0.0953 0.8036 0.4501; neighbours 1 O at 0.98 Å
H ×2 at 0.4860 0.2057 0.5465; neighbours 1 O at 0.98 Å
O ×2 at 0.1966 0.9115 0.5115; neighbours 1 H at 0.98 Å, 1 O at 1.46 Å, 2 K at 2.85–2.97 Å
O ×2 at 0.3584 0.5229 0.1419; neighbours 1 P at 1.47 Å, 3 K at 2.74–2.97 Å
O ×2 at 0.9869 0.3510 0.9914; neighbours 2 P at 1.64 Å, 2 K at 2.94–3.49 Å
O ×2 at 0.9535 0.4265 0.6881; neighbours 1 P at 1.49 Å, 3 K at 2.68–3.51 Å
O ×2 at 0.6172 0.9027 0.8308; neighbours 1 P at 1.52 Å, 3 K at 2.65–2.77 Å
O ×2 at 0.6421 0.7446 0.5042; neighbours 1 H at 0.98 Å, 1 P at 1.67 Å, 3 K at 2.74–3.07 Å
O ×2 at 0.2966 0.9161 0.3597; neighbours 1 O at 1.46 Å, 1 P at 1.73 Å, 1 K at 3.07 Å
Volume 180.4 Å³ per formula unit, formation energy -1.778 eV/atom

### K4H6P4O15
Space group C2/c (No. 15), 116 atoms in the conventional cell
Cell: a = 17.921 Å, b = 6.889 Å, c = 14.200 Å, β = 121.34 °
K ×8 at 0.7762 0.4095 0.6275; neighbours 8 O at 2.67–3.50 Å
K ×8 at 0.0170 0.7771 0.3961; neighbours 8 O at 2.69–3.51 Å
P ×8 at 0.1408 0.9087 0.7847; neighbours 4 O at 1.48–1.62 Å
P ×8 at 0.8304 0.4451 0.9045; neighbours 4 O at 1.49–1.62 Å
H ×8 at 0.5880 0.2071 0.6490; neighbours 1 O at 1.00 Å
H ×8 at 0.8533 0.2382 0.0308; neighbours 1 O at 1.00 Å
H ×8 at 0.0497 0.5870 0.7870; neighbours 1 O at 0.97 Å
O ×8 at 0.5804 0.3479 0.6601; neighbours 1 H at 1.00 Å, 1 P at 1.58 Å, 2 K at 2.98–3.34 Å
O ×8 at 0.1452 0.7470 0.8582; neighbours 1 P at 1.50 Å, 1 K at 2.67 Å
O ×8 at 0.1148 0.1037 0.8013; neighbours 1 P at 1.48 Å, 3 K at 2.69–2.83 Å
O ×8 at 0.7348 0.4188 0.7943; neighbours 2 P at 1.62 Å, 1 K at 2.83 Å
O ×8 at 0.8892 0.4846 0.8613; neighbours 1 P at 1.50 Å, 2 K at 2.75–2.90 Å
O ×8 at 0.8254 0.5940 0.9770; neighbours 1 P at 1.49 Å, 3 K at 2.70–2.74 Å
O ×8 at 0.8516 0.2375 0.9590; neighbours 1 H at 1.00 Å, 1 P at 1.58 Å, 2 K at 2.99–3.51 Å
O ×4 at 0.0000 0.5000 0.7500; neighbours 2 H at 0.97 Å, 4 K at 2.72–3.50 Å
Volume 374.3 Å³ per formula unit, formation energy -2.136 eV/atom

### K3H4P3O11
Space group Pbca (No. 61), 168 atoms in the conventional cell
Cell: a = 7.572 Å, b = 11.131 Å, c = 25.991 Å
K ×8 at 0.7700 0.4897 0.0356; neighbours 8 O at 2.72–3.53 Å
K ×8 at 0.7317 0.4853 0.2081; neighbours 8 O at 2.74–3.31 Å
K ×8 at 0.8599 0.0239 0.3760; neighbours 7 O at 2.71–3.24 Å
P ×8 at 0.5967 0.2413 0.4630; neighbours 4 O at 1.48–1.62 Å
P ×8 at 0.5931 0.2455 0.2932; neighbours 4 O at 1.48–1.61 Å
P ×8 at 0.8286 0.2187 0.1213; neighbours 4 O at 1.48–1.61 Å
H ×8 at 0.9481 0.1941 0.2771; neighbours 1 O at 1.00 Å
H ×8 at 0.9353 0.2411 0.9676; neighbours 1 O at 1.00 Å
H ×8 at 0.8903 0.3315 0.3426; neighbours 1 O at 0.97 Å
H ×8 at 0.5530 0.3775 0.1283; neighbours 1 O at 0.97 Å
O ×8 at 0.5872 0.3742 0.4594; neighbours 1 P at 1.48 Å, 3 K at 2.72–2.76 Å
O ×8 at 0.5559 0.3760 0.2881; neighbours 1 P at 1.48 Å, 3 K at 2.74–2.89 Å
O ×8 at 0.7732 0.2084 0.3112; neighbours 1 P at 1.50 Å, 1 K at 2.74 Å
O ×8 at 0.6803 0.1322 0.1220; neighbours 1 P at 1.48 Å, 3 K at 2.71–2.85 Å
O ×8 at 0.7677 0.1796 0.4517; neighbours 1 P at 1.50 Å, 2 K at 2.71–2.88 Å
O ×8 at 0.7964 0.3501 0.1210; neighbours 1 P at 1.48 Å, 3 K at 2.72–3.24 Å
O ×8 at 0.5589 0.1738 0.2419; neighbours 1 H at 1.00 Å, 1 P at 1.58 Å, 2 K at 2.77–3.31 Å
O ×8 at 0.9516 0.1831 0.1693; neighbours 2 P at 1.61 Å, 1 K at 2.79 Å
O ×8 at 0.9494 0.1798 0.0734; neighbours 2 P at 1.60 Å, 1 K at 2.86 Å
O ×8 at 0.0361 0.3059 0.4825; neighbours 1 H at 1.00 Å, 1 P at 1.58 Å, 2 K at 2.75–3.53 Å
O ×8 at 0.9458 0.4048 0.3549; neighbours 2 H at 0.97 Å, 2 K at 2.72–2.86 Å
Volume 273.8 Å³ per formula unit, formation energy -2.162 eV/atom

### KH3PO4
Space group P2_1/c (No. 14), 72 atoms in the conventional cell
Cell: a = 14.218 Å, b = 8.926 Å, c = 6.616 Å, β = 98.07 °
K ×4 at 0.3187 0.3811 0.4140; neighbours 8 O at 2.74–3.01 Å
K ×4 at 0.1298 0.6607 0.1177; neighbours 8 O at 2.76–3.07 Å
P ×4 at 0.5102 0.4474 0.1497; neighbours 3 O at 1.50–1.58 Å, 1 P at 2.18 Å
P ×4 at 0.0602 0.4344 0.5683; neighbours 3 O at 1.50–1.59 Å, 1 P at 2.16 Å
H ×4 at 0.4899 0.6555 0.3155; neighbours 1 O at 1.01 Å
H ×4 at 0.0833 0.3236 0.2875; neighbours 1 O at 1.01 Å
H ×4 at 0.2021 0.4357 0.8956; neighbours 1 O at 0.98 Å
H ×4 at 0.3082 0.4540 0.9465; neighbours 1 O at 0.97 Å
H ×4 at 0.3179 0.6678 0.5646; neighbours 1 O at 0.97 Å
H ×4 at 0.3160 0.7839 0.3930; neighbours 1 O at 0.97 Å
O ×4 at 0.4558 0.3023 0.1381; neighbours 1 P at 1.50 Å, 2 K at 2.80–2.94 Å
O ×4 at 0.6157 0.4400 0.2224; neighbours 1 P at 1.51 Å, 1 K at 2.93 Å
O ×4 at 0.4575 0.5557 0.2848; neighbours 1 H at 1.01 Å, 1 P at 1.58 Å, 1 K at 2.74 Å
O ×4 at 0.1218 0.5299 0.7190; neighbours 1 P at 1.50 Å, 2 K at 2.85–2.87 Å
O ×4 at 0.0210 0.2910 0.6433; neighbours 1 P at 1.51 Å, 2 K at 2.81–2.87 Å
O ×4 at 0.1167 0.4018 0.3812; neighbours 1 H at 1.01 Å, 1 P at 1.59 Å, 2 K at 2.86–2.92 Å
O ×4 at 0.2553 0.4046 0.9969; neighbours 2 H at 0.97 Å, 3 K at 2.79–3.07 Å
O ×4 at 0.2767 0.7094 0.4482; neighbours 2 H at 0.97 Å, 3 K at 2.76–3.01 Å
Volume 103.9 Å³ per formula unit, formation energy -1.773 eV/atom

### KPtH4P2O9
Space group P-1 (No. 2), 68 atoms in the conventional cell
Cell: a = 7.770 Å, b = 7.922 Å, c = 13.704 Å, α = 82.43 °, β = 81.84 °, γ = 65.84 °
K ×2 at 0.8834 0.3546 0.3649; neighbours 10 O at 2.70–3.55 Å
K ×2 at 0.6169 0.1883 0.0906; neighbours 10 O at 2.72–3.46 Å
P ×2 at 0.3564 0.3026 0.3618; neighbours 4 O at 1.50–1.58 Å
P ×2 at 0.1406 0.1182 0.6061; neighbours 4 O at 1.50–1.58 Å
P ×2 at 0.3048 0.3763 0.8536; neighbours 4 O at 1.50–1.57 Å
P ×2 at 0.1083 0.1401 0.0944; neighbours 4 O at 1.50–1.56 Å
H ×2 at 0.4449 0.6936 0.3171; neighbours 1 O at 0.99 Å
H ×2 at 0.2305 0.8227 0.3495; neighbours 1 O at 0.98 Å
H ×2 at 0.5562 0.3875 0.2634; neighbours 1 O at 1.00 Å
H ×2 at 0.9333 0.3935 0.5849; neighbours 1 O at 1.00 Å
H ×2 at 0.7691 0.2700 0.8630; neighbours 1 O at 0.98 Å
H ×2 at 0.7813 0.4338 0.7845; neighbours 1 O at 0.99 Å
H ×2 at 0.5428 0.1176 0.8857; neighbours 1 O at 1.00 Å
H ×2 at 0.9651 0.0583 0.2319; neighbours 1 O at 1.03 Å
Pt ×2 at 0.4529 0.9062 0.4514; neighbours 5 O at 1.99–2.13 Å, 1 Pt at 2.49 Å
Pt ×2 at 0.9011 0.4665 0.9479; neighbours 5 O at 1.97–2.14 Å, 1 Pt at 2.48 Å
O ×2 at 0.3551 0.7514 0.3738; neighbours 2 H at 0.98 Å, 1 Pt at 2.13 Å
O ×2 at 0.3131 0.1287 0.3643; neighbours 1 P at 1.54 Å, 1 Pt at 1.99 Å, 1 K at 3.07 Å
O ×2 at 0.5314 0.2725 0.2821; neighbours 1 H at 1.00 Å, 1 P at 1.58 Å, 2 K at 2.72–3.42 Å
O ×2 at 0.1893 0.4729 0.3309; neighbours 1 P at 1.50 Å, 1 K at 2.85 Å
O ×2 at 0.4109 0.3219 0.4627; neighbours 1 P at 1.55 Å, 1 Pt at 2.00 Å
O ×2 at 0.2138 0.9543 0.5400; neighbours 1 P at 1.55 Å, 1 Pt at 1.99 Å, 1 K at 2.94 Å
O ×2 at 0.0244 0.2976 0.5407; neighbours 1 H at 1.00 Å, 1 P at 1.58 Å, 2 K at 2.70–3.55 Å
O ×2 at 0.0055 0.0910 0.6904; neighbours 1 P at 1.50 Å, 1 K at 3.44 Å
O ×2 at 0.3080 0.1452 0.6403; neighbours 1 P at 1.54 Å, 1 Pt at 2.01 Å
O ×2 at 0.7411 0.4036 0.8543; neighbours 2 H at 0.98 Å, 1 Pt at 2.14 Å, 1 K at 3.38 Å
O ×2 at 0.1006 0.4157 0.8359; neighbours 1 P at 1.54 Å, 1 Pt at 1.97 Å, 1 K at 3.11 Å
O ×2 at 0.3095 0.4796 0.9415; neighbours 1 P at 1.56 Å, 1 Pt at 2.01 Å, 2 K at 2.88–3.29 Å
O ×2 at 0.4033 0.1619 0.8805; neighbours 1 H at 1.00 Å, 1 P at 1.57 Å, 1 K at 2.82 Å
O ×2 at 0.4020 0.4346 0.7612; neighbours 1 P at 1.50 Å, 1 K at 2.83 Å
O ×2 at 0.0101 0.1992 0.9975; neighbours 1 P at 1.55 Å, 1 Pt at 2.00 Å, 2 K at 3.17–3.46 Å
O ×2 at 0.2466 0.9409 0.0971; neighbours 1 P at 1.50 Å, 1 K at 2.80 Å
O ×2 at 0.2124 0.2667 0.1042; neighbours 1 P at 1.55 Å, 1 Pt at 2.00 Å, 1 K at 2.93 Å
O ×2 at 0.9455 0.1694 0.1803; neighbours 1 H at 1.03 Å, 1 P at 1.56 Å, 2 K at 2.93–2.97 Å
Volume 189.8 Å³ per formula unit, formation energy -1.763 eV/atom